NaMg6V polymorphs (computed, from a machine-learned potential, ±5 kJ/mol)

1) P-6m2, 176.1 Å³ per formula unit, relative energy 4.6 kJ/mol
   Na: 12 Mg at 3.15 Å
   Mg: 8 Mg at 3.10–3.22 Å, 2 Na at 3.15 Å, 2 V at 3.16 Å
   Mg: 8 Mg at 3.02–3.30 Å, 2 V at 3.08 Å, 2 Na at 3.16 Å
   V: 12 Mg at 3.08–3.16 Å

2) P4/mmm, 177.4 Å³ per formula unit, relative energy 0.0 kJ/mol
   Na: 12 Mg at 3.22–3.24 Å
   Mg: 8 Mg at 3.13 Å, 2 V at 3.22 Å, 2 Na at 3.22 Å
   Mg: 8 Mg at 2.99–3.45 Å, 2 V at 3.01 Å, 2 Na at 3.24 Å
   V: 12 Mg at 3.01–3.22 Å

---

NaMg6YO8 polymorphs (±10 kJ/mol)

1) P4/mmm, 163.8 Å³ per formula unit, energy above the lowest 0.0 kJ/mol; a = 4.341 Å, c = 8.690 Å
   Na: 6 O at 2.17–2.33 Å
   Y: 6 O at 2.17–2.27 Å
   Mg: 6 O at 2.02–2.28 Å
   O: 2 to 6 Mg at 2.02–2.28 Å, 0 to 2 Y at 2.17–2.27 Å, 0 to 2 Na at 2.17–2.33 Å
2) P4/mmm, 165.9 Å³ per formula unit, energy above the lowest 84.7 kJ/mol; a = 4.343 Å, c = 8.794 Å
   Na: 6 O at 2.17–2.22 Å
   Y: 6 O at 2.17 Å
   Mg: 6 O at 2.00–2.40 Å
   O: 0 to 2 Y at 2.17 Å, 4 to 6 Mg at 2.00–2.40 Å, 0 to 2 Na at 2.17–2.22 Å

---

NaMg6Zn polymorphs (±1.2 kcal/mol)

a) Amm2, 179.2 Å³ per formula unit, relative energy 0.0 kcal/mol; a = 5.081 Å, b = 6.385 Å, c = 11.045 Å
   Na (0.000, 0.500, 0.166): 10 Mg at 3.16–3.20 Å, 2 Zn at 3.19 Å
   Mg (0.000, 0.752, 0.916): 8 Mg at 3.12–3.22 Å, 2 Zn at 3.14–3.24 Å, 2 Na at 3.18 Å
   Mg (0.500, 0.759, 0.086): 8 Mg at 3.08–3.31 Å, 2 Zn at 3.09 Å, 2 Na at 3.16 Å
   Mg (0.500, 0.500, 0.831): 10 Mg at 3.12–3.26 Å, 2 Zn at 3.15 Å
   Mg (0.500, 0.500, 0.337): 10 Mg at 3.12–3.23 Å, 2 Na at 3.16 Å
   Zn (0.000, 0.500, 0.662): 10 Mg at 3.09–3.24 Å, 2 Na at 3.19 Å

b) Amm2, 179.3 Å³ per formula unit, relative energy 0.2 kcal/mol; a = 5.077 Å, b = 6.398 Å, c = 11.038 Å
   Na (0.500, 0.500, 0.170): 10 Mg at 3.11–3.26 Å, 2 Zn at 3.16 Å
   Mg (0.000, 0.246, 0.082): 1 Zn at 3.09 Å, 8 Mg at 3.12–3.25 Å, 2 Na at 3.17 Å
   Mg (0.000, 0.500, 0.833): 10 Mg at 3.14–3.20 Å, 2 Zn at 3.20 Å
   Mg (0.500, 0.243, 0.914): 2 Zn at 3.09 Å, 8 Mg at 3.11–3.29 Å, 2 Na at 3.11–3.26 Å
   Mg (0.500, 0.500, 0.665): 10 Mg at 3.12–3.21 Å, 2 Na at 3.20 Å
   Zn (0.000, 0.500, 0.341): 8 Mg at 3.09–3.20 Å, 2 Na at 3.16 Å